# Crystal structures (calculated, from a machine-learned potential, ±1.2 kcal/mol per atom)

Cs2Mn2Mo3O12
Space group P2_13 (No. 198), 76 atoms in the conventional cell
Cell: a = 11.000 Å
Cs ×4 at 0.5455 0.5455 0.5455; neighbours 12 O at 3.15–3.80 Å
Cs ×4 at 0.3209 0.3209 0.3209; neighbours 15 O at 3.21–3.95 Å
Mn ×4 at 0.8372 0.8372 0.8372; neighbours 6 O at 2.13–2.15 Å
Mn ×4 at 0.1109 0.1109 0.1109; neighbours 6 O at 2.15 Å
Mo ×12 at 0.5259 0.7015 0.8783; neighbours 4 O at 1.76 Å
O ×12 at 0.5133 0.5485 0.8302; neighbours 1 Mo at 1.77 Å, 1 Mn at 2.16 Å, 2 Cs at 3.15–3.95 Å
O ×12 at 0.7726 0.9816 0.9515; neighbours 1 Mo at 1.77 Å, 1 Mn at 2.15 Å, 3 Cs at 3.23–3.74 Å
O ×12 at 0.5472 0.2931 0.7316; neighbours 1 Mo at 1.77 Å, 1 Mn at 2.15 Å, 3 Cs at 3.31–3.80 Å
O ×12 at 0.6786 0.7442 0.8973; neighbours 1 Mo at 1.76 Å, 1 Mn at 2.13 Å, 1 Cs at 3.21 Å
Volume 332.7 Å³ per formula unit, formation energy -954 kcal/mol

RbUO3
Space group Pm-3m (No. 221), 5 atoms in the conventional cell
Cell: a = 4.314 Å
Rb ×1 at 0.0000 0.0000 0.0000; neighbours 12 O at 3.05 Å
U ×1 at 0.5000 0.5000 0.5000; neighbours 6 O at 2.16 Å
O ×3 at 0.5000 0.0000 0.5000; neighbours 2 U at 2.16 Å, 4 Rb at 3.05 Å
Volume 80.3 Å³ per formula unit, formation energy -366 kcal/mol

Hf2CuGe4
Space group Cmcm (No. 63), 28 atoms in the conventional cell
Cell: a = 3.772 Å, b = 32.859 Å, c = 3.758 Å
Hf ×4 at 0.5000 0.1778 0.2500; neighbours 8 Ge at 2.78–2.84 Å, 4 Cu at 3.03 Å, 4 Hf at 3.76 Å
Hf ×4 at 0.5000 0.4526 0.2500; neighbours 10 Ge at 2.74–3.10 Å, 6 Hf at 3.64–3.77 Å
Cu ×4 at 0.5000 0.2499 0.7500; neighbours 4 Ge at 2.46 Å, 4 Cu at 2.66 Å, 4 Hf at 3.03 Å
Ge ×4 at 0.0000 0.1132 0.2500; neighbours 4 Ge at 2.66 Å, 4 Hf at 2.84–2.86 Å
Ge ×4 at 0.5000 0.2982 0.2500; neighbours 4 Cu at 2.46 Å, 4 Hf at 2.78 Å
Ge ×4 at 0.0000 0.4726 0.7500; neighbours 2 Ge at 2.60 Å, 6 Hf at 2.74–3.10 Å
Ge ×4 at 0.5000 0.1130 0.7500; neighbours 4 Ge at 2.66 Å, 4 Hf at 2.84–2.87 Å
Volume 116.5 Å³ per formula unit, formation energy -84 kcal/mol


# Crystal structures (±0.07 eV per atom)

Na2YAlSiS2O12
Space group P1 (No. 1), 114 atoms in the conventional cell
Cell: a = 8.619 Å, b = 8.657 Å, c = 22.133 Å, α = 89.93 °, β = 89.24 °, γ = 61.09 °
Na: neighbours 6 to 9 O at 2.21–3.03 Å
Y: neighbours 6 to 7 O at 2.09–2.73 Å
Al: neighbours 5 to 6 O at 1.73–2.17 Å
Si: neighbours 4 O at 1.60–1.65 Å
S: neighbours 4 O at 1.44–1.51 Å
O: neighbours 0 to 1 S at 1.44–1.51 Å, 0 to 1 Al at 1.73–2.17 Å, 0 to 3 Na at 2.21–3.03 Å, 0 to 2 Y at 2.09–2.73 Å, 0 to 1 Si at 1.60–1.65 Å
Volume 240.9 Å³ per formula unit, formation energy -48.25 eV per formula unit

---

MgCr4V2O12
Space group P1 (No. 1), 19 atoms in the conventional cell
Cell: a = 5.104 Å, b = 5.138 Å, c = 8.832 Å, α = 93.65 °, β = 95.04 °, γ = 104.30 °
Mg ×1 at 0.2767 0.8439 0.1915
V ×1 at 0.9654 0.1713 0.9589
V ×1 at 0.4206 0.5248 0.5276
Cr ×1 at 0.8558 0.9887 0.3619
Cr ×1 at 0.0545 0.9583 0.6710
Cr ×1 at 0.5560 0.4429 0.1637
Cr ×1 at 0.5197 0.5544 0.8420
O ×1 at 0.1879 0.1684 0.1176
O ×1 at 0.1542 0.1690 0.4922
O ×1 at 0.1958 0.2603 0.8149
O ×1 at 0.7087 0.3479 0.9733
O ×1 at 0.6244 0.1475 0.2838
O ×1 at 0.6149 0.3860 0.6448
O ×1 at 0.4221 0.6741 0.0307
O ×1 at 0.3817 0.5743 0.3304
O ×1 at 0.2835 0.7052 0.6620
O ×1 at 0.8943 0.7227 0.2379
O ×1 at 0.7486 0.8157 0.5264
O ×1 at 0.8435 0.8502 0.8407
Volume 222.7 Å³ per formula unit, formation energy -42.41 eV per formula unit

---

Ce3Si2S8I
Space group C2/c (No. 15), 56 atoms in the conventional cell
Cell: a = 15.852 Å, b = 7.818 Å, c = 10.811 Å, β = 97.88 °
Ce ×8 at 0.8023 0.8794 0.3194
Ce ×4 at 0.5000 0.9040 0.2500
Si ×8 at 0.8402 0.4635 0.4706
S ×8 at 0.6454 0.2447 0.6475
S ×8 at 0.6497 0.8989 0.8390
S ×8 at 0.7178 0.4300 0.9146
S ×8 at 0.5676 0.8456 0.5429
I ×4 at 0.5000 0.4851 0.2500
Volume 331.8 Å³ per formula unit, formation energy -24.56 eV per formula unit

---

TbPO4
Space group P2_1/c (No. 14), 24 atoms in the conventional cell
Cell: a = 6.290 Å, b = 6.787 Å, c = 7.916 Å, β = 126.19 °
Tb ×4 at 0.1855 0.6539 0.7813
P ×4 at 0.6893 0.6611 0.8024
O ×4 at 0.8157 0.5020 0.7507
O ×4 at 0.8814 0.8373 0.8852
O ×4 at 0.6587 0.6010 0.9738
O ×4 at 0.4065 0.7102 0.6196
Volume 68.2 Å³ per formula unit, formation energy -20.23 eV per formula unit

---

LiFe4B4O12
Space group P1 (No. 1), 42 atoms in the conventional cell
Cell: a = 5.168 Å, b = 8.913 Å, c = 9.957 Å, α = 90.06 °, β = 90.68 °, γ = 90.01 °
Li ×1 at 0.6510 0.2670 0.8490
Li ×1 at 0.1562 0.7425 0.3594
Fe ×1 at 0.8331 0.4189 0.1129
Fe ×1 at 0.1618 0.4062 0.3620
Fe ×1 at 0.6641 0.6037 0.8612
Fe ×1 at 0.3409 0.5800 0.6197
Fe ×1 at 0.6640 0.9138 0.3817
Fe ×1 at 0.8427 0.0833 0.6267
Fe ×1 at 0.3516 0.9181 0.1325
Fe ×1 at 0.1601 0.0772 0.8813
B ×1 at 0.8412 0.4207 0.6198
B ×1 at 0.6711 0.5790 0.3664
B ×1 at 0.1637 0.4123 0.8656
B ×1 at 0.3382 0.5814 0.1251
B ×1 at 0.6738 0.9278 0.8781
B ×1 at 0.3289 0.9115 0.6245
B ×1 at 0.8338 0.0855 0.1230
B ×1 at 0.1663 0.0796 0.3760
O ×1 at 0.7508 0.2838 0.6546
O ×1 at 0.9119 0.4300 0.9102
O ×1 at 0.2813 0.2752 0.8704
O ×1 at 0.7961 0.4519 0.3171
O ×1 at 0.7040 0.5476 0.6526
O ×1 at 0.1948 0.4555 0.1611
O ×1 at 0.0790 0.4370 0.5574
O ×1 at 0.5720 0.5607 0.0633
O ×1 at 0.7924 0.7121 0.3729
O ×1 at 0.4136 0.5635 0.4072
O ×1 at 0.2950 0.5336 0.8135
O ×1 at 0.7990 0.7996 0.8641
O ×1 at 0.2504 0.7191 0.1582
O ×1 at 0.7006 0.9694 0.1812
O ×1 at 0.5733 0.9467 0.5820
O ×1 at 0.2262 0.7755 0.5986
O ×1 at 0.4293 0.9386 0.9348
O ×1 at 0.9303 0.0668 0.4381
O ×1 at 0.7847 0.0644 0.8368
O ×1 at 0.2808 0.9473 0.3323
O ×1 at 0.1875 0.0234 0.6878
O ×1 at 0.7279 0.2220 0.1056
O ×1 at 0.0798 0.0549 0.0750
O ×1 at 0.2805 0.2129 0.3562
Volume 229.3 Å³ per formula unit, formation energy -44.97 eV per formula unit

---

UCoGa5
Space group P4/mmm (No. 123), 7 atoms in the conventional cell
Cell: a = 4.205 Å, c = 6.743 Å
U ×1 at 0.5000 0.5000 0.0000
Ga ×1 at 0.0000 0.0000 0.0000
Ga ×4 at 0.5000 0.0000 0.3090
Co ×1 at 0.5000 0.5000 0.5000
Volume 119.2 Å³ per formula unit, formation energy -3.10 eV per formula unit

---

Mg5Zn
Space group Amm2 (No. 38), 12 atoms in the conventional cell
Cell: a = 5.023 Å, b = 3.156 Å, c = 15.936 Å
Mg ×2 at 0.0000 0.5000 0.4997
Mg ×2 at 0.0000 0.5000 0.1713
Mg ×2 at 0.0000 0.0000 0.3316
Mg ×2 at 0.5000 0.5000 0.0615
Mg ×2 at 0.5000 0.5000 0.3800
Zn ×2 at 0.5000 0.0000 0.2222
Volume 126.3 Å³ per formula unit, formation energy 0.05 eV per formula unit

---

KAlO2
Space group Fd-3m (No. 227), 32 atoms in the conventional cell, origin choice 2
Cell: a = 7.955 Å
K ×8 at 0.1250 0.1250 0.1250
Al ×8 at 0.3750 0.8750 0.8750
O ×16 at 0.5000 0.2500 0.2500
Volume 62.9 Å³ per formula unit, formation energy -11.40 eV per formula unit